## Crystal structures (computed, ±0.05 eV per atom)

### Sb8O11F2
Space group P2_1/c (No. 14), 42 atoms in the conventional cell
Cell: a = 10.720 Å, b = 4.141 Å, c = 17.454 Å, β = 93.23 °
Sb ×4 at 0.8270 0.2246 0.0123; neighbours 2 O at 1.95 Å, 1 F at 1.98 Å
Sb ×4 at 0.5606 0.6824 0.9273; neighbours 3 O at 1.96 Å
Sb ×4 at 0.3615 0.4828 0.7444; neighbours 4 O at 1.96–2.26 Å
Sb ×4 at 0.1416 0.9586 0.7947; neighbours 4 O at 1.95–2.17 Å
O ×4 at 0.7091 0.5788 0.9930; neighbours 2 Sb at 1.95 Å
O ×4 at 0.6524 0.9991 0.8683; neighbours 2 Sb at 1.97 Å
O ×4 at 0.3005 0.9606 0.7389; neighbours 3 Sb at 2.01–2.26 Å
O ×2 at 0.5000 0.0000 0.0000; neighbours 2 Sb at 1.96 Å
O ×4 at 0.2393 0.9159 0.8917; neighbours 2 Sb at 1.95 Å
O ×4 at 0.8118 0.9557 0.7250; neighbours 3 Sb at 1.96–2.17 Å
F ×4 at 0.0578 0.4839 0.9286; neighbours 1 Sb at 1.98 Å
Volume 386.8 Å³ per formula unit, formation energy -31.59 eV per formula unit

### TmAu2Al
Space group Fm-3m (No. 225), 16 atoms in the conventional cell
Cell: a = 6.678 Å
Tm ×4 at 0.0000 0.5000 0.0000; neighbours 8 Au at 2.89 Å, 6 Al at 3.34 Å, 12 Tm at 4.72 Å
Al ×4 at 0.0000 0.0000 0.0000; neighbours 8 Au at 2.89 Å, 6 Tm at 3.34 Å
Au ×8 at 0.2500 0.2500 0.2500; neighbours 4 Al at 2.89 Å, 4 Tm at 2.89 Å, 6 Au at 3.34 Å
Volume 74.5 Å³ per formula unit, formation energy -2.77 eV per formula unit
Same arrangement of atoms: LiPaRu2, LuWTc2

### MgMoW3Te4S4
Space group Cm (No. 8), 26 atoms in the conventional cell
Cell: a = 5.785 Å, b = 3.340 Å, c = 38.954 Å, β = 92.82 °
Mg ×2 at 0.5836 0.5000 0.6253; neighbours 2 S at 2.65–2.73 Å
Te ×2 at 0.1451 0.5000 0.2993; neighbours 3 W at 2.69 Å
Te ×2 at 0.5281 0.0000 0.9485; neighbours 3 W at 2.69 Å
Te ×2 at 0.4962 0.0000 0.8521; neighbours 3 W at 2.69 Å
Te ×2 at 0.1769 0.5000 0.3957; neighbours 3 W at 2.69 Å
Mo ×2 at 0.4533 0.0000 0.7320; neighbours 6 S at 2.44 Å
W ×2 at 0.6788 0.5000 0.9003; neighbours 6 Te at 2.69 Å, 6 W at 3.34 Å
W ×2 at 0.7154 0.0000 0.5166; neighbours 6 S at 2.44 Å
W ×2 at 0.4943 0.5000 0.3475; neighbours 6 Te at 2.69 Å, 6 W at 3.34 Å
S ×2 at 0.6072 0.5000 0.6935; neighbours 3 Mo at 2.44 Å, 1 Mg at 2.65 Å
S ×2 at 0.5615 0.5000 0.5553; neighbours 3 W at 2.45 Å, 1 Mg at 2.73 Å
S ×2 at 0.5360 0.5000 0.4781; neighbours 3 W at 2.44 Å
S ×2 at 0.6327 0.5000 0.7704; neighbours 3 Mo at 2.44 Å
Volume 375.8 Å³ per formula unit, formation energy -5.04 eV per formula unit

### Cr2AsSe
Space group P-6m2 (No. 187), 4 atoms in the conventional cell
Cell: a = 3.646 Å, c = 5.946 Å
Cr ×2 at 0.0000 0.0000 0.7428; neighbours 3 As at 2.55 Å, 3 Se at 2.60 Å
As ×1 at 0.6667 0.3333 0.5000; neighbours 6 Cr at 2.55 Å
Se ×1 at 0.3333 0.6667 0.0000; neighbours 6 Cr at 2.60 Å
Volume 68.5 Å³ per formula unit, formation energy -1.62 eV per formula unit
Same arrangement of atoms: Fe2SeS

LiCoPO4
Space group Pnma (No. 62), 28 atoms in the conventional cell
Cell: a = 9.011 Å, b = 6.252 Å, c = 4.829 Å
Li ×4 at 0.6640 0.7500 0.9764; neighbours 4 O at 2.00–2.16 Å
Co ×4 at 0.5000 0.5000 0.5000; neighbours 6 O at 1.99–2.25 Å
P ×4 at 0.6794 0.2500 0.9768; neighbours 4 O at 1.52–1.57 Å
O ×4 at 0.6379 0.2500 0.2876; neighbours 1 P at 1.55 Å, 1 Li at 2.00 Å, 2 Co at 2.25 Å
O ×4 at 0.6493 0.7500 0.4224; neighbours 1 P at 1.57 Å, 2 Co at 2.10 Å, 1 Li at 2.16 Å
O ×8 at 0.6192 0.0476 0.8419; neighbours 1 P at 1.52 Å, 1 Co at 1.99 Å, 1 Li at 2.01 Å
Volume 68.0 Å³ per formula unit, formation energy -16.11 eV per formula unit

As2Cl3OF5
Space group P2_1/c (No. 14), 44 atoms in the conventional cell
Cell: a = 5.847 Å, b = 18.337 Å, c = 7.775 Å, β = 107.10 °
As ×4 at 0.5621 0.6183 0.1770; neighbours 5 F at 1.71 Å, 1 O at 1.86 Å
As ×4 at 0.1443 0.6115 0.8104; neighbours 1 O at 1.66 Å, 3 Cl at 2.06 Å
Cl ×4 at 0.6731 0.3641 0.3733; neighbours 1 As at 2.07 Å
Cl ×4 at 0.9727 0.7060 0.8482; neighbours 1 As at 2.07 Å
Cl ×4 at 0.1136 0.4656 0.2995; neighbours 1 As at 2.06 Å
O ×4 at 0.3184 0.5739 0.9981; neighbours 2 As at 1.66–1.86 Å
F ×4 at 0.6510 0.3501 0.7301; neighbours 1 As at 1.71 Å
F ×4 at 0.5306 0.6969 0.0500; neighbours 1 As at 1.73 Å
F ×4 at 0.7649 0.9131 0.5744; neighbours 1 As at 1.71 Å
F ×4 at 0.5780 0.5373 0.2906; neighbours 1 As at 1.72 Å
F ×4 at 0.7846 0.8448 0.8500; neighbours 1 As at 1.71 Å
Volume 199.2 Å³ per formula unit, formation energy -18.17 eV per formula unit

Na3Al2Nb34O64
Space group R-3 (No. 148), 309 atoms in the conventional cell
Cell: a = 7.809 Å, c = 70.289 Å
Na ×6 at 0.0000 0.0000 0.0625; neighbours 9 O at 2.61–3.00 Å
Na ×3 at 0.3333 0.6667 0.1667; neighbours 12 O at 2.77–2.90 Å
Nb ×18 at 0.1101 0.4673 0.0852; neighbours 5 O at 2.02–2.29 Å, 4 Nb at 2.80–2.87 Å
Nb ×18 at 0.7214 0.5907 0.1513; neighbours 6 O at 1.98–2.20 Å, 1 Nb at 2.66 Å
Nb ×6 at 0.0000 0.0000 0.1170; neighbours 6 O at 1.98–2.00 Å
Nb ×18 at 0.3590 0.8837 0.2157; neighbours 5 O at 2.04–2.22 Å, 4 Nb at 2.78–2.81 Å
Nb ×18 at 0.1942 0.9753 0.0163; neighbours 5 O at 2.04–2.23 Å, 4 Nb at 2.81 Å
Nb ×18 at 0.9271 0.5334 0.0497; neighbours 6 O at 1.91–2.11 Å
Nb ×6 at 0.3333 0.6667 0.0143; neighbours 6 O at 1.94–2.07 Å
Al ×6 at 0.6667 0.3333 0.1085; neighbours 4 O at 1.73–1.79 Å
O ×18 at 0.1364 0.6948 0.1982; neighbours 3 Nb at 2.04 Å, 1 Na at 2.77 Å
O ×18 at 0.2379 0.1676 0.3332; neighbours 3 Nb at 1.94–2.11 Å
O ×18 at 0.0933 0.4966 0.0317; neighbours 3 Nb at 1.93–2.23 Å
O ×18 at 0.1601 0.9255 0.1007; neighbours 3 Nb at 1.98–2.12 Å
O ×18 at 0.8276 0.0664 0.1327; neighbours 3 Nb at 2.00–2.22 Å
O ×18 at 0.8055 0.0439 0.2695; neighbours 3 Nb at 1.97–2.29 Å, 1 Na at 2.96 Å
O ×18 at 0.0637 0.2427 0.1673; neighbours 3 Nb at 1.98–2.12 Å, 1 Na at 2.90 Å
O ×18 at 0.3675 0.9039 0.2661; neighbours 3 Nb at 1.91–2.16 Å, 1 Na at 3.00 Å
O ×18 at 0.9691 0.7704 0.0342; neighbours 3 Nb at 2.03–2.10 Å, 1 Na at 2.61 Å
O ×18 at 0.1590 0.9181 0.2321; neighbours 1 Al at 1.73 Å, 2 Nb at 2.03–2.06 Å
O ×6 at 0.6667 0.3333 0.0362; neighbours 3 Nb at 2.07 Å
O ×6 at 0.6667 0.3333 0.1340; neighbours 1 Al at 1.79 Å, 3 Nb at 2.20 Å
Volume 1237.2 Å³ per formula unit, formation energy -277.99 eV per formula unit

SrFeBiTiO6
Space group R3 (No. 146), 30 atoms in the conventional cell
Cell: a = 5.561 Å, c = 13.660 Å
Sr ×3 at 0.3333 0.6667 0.1590; neighbours 12 O at 2.55–3.05 Å
Ti ×3 at 0.0000 0.0000 0.2439; neighbours 6 O at 1.85–2.11 Å
Fe ×3 at 0.6667 0.3333 0.0683; neighbours 6 O at 1.96–2.06 Å
Bi ×3 at 0.0000 0.0000 0.0189; neighbours 6 O at 2.22–2.57 Å
O ×9 at 0.8889 0.6877 0.1372; neighbours 1 Fe at 1.96 Å, 1 Ti at 2.11 Å, 1 Bi at 2.22 Å, 2 Sr at 2.55–3.05 Å
O ×9 at 0.2146 0.8846 0.3103; neighbours 1 Ti at 1.85 Å, 1 Fe at 2.06 Å, 1 Bi at 2.57 Å, 2 Sr at 2.64–2.96 Å
Volume 122.0 Å³ per formula unit, formation energy -24.46 eV per formula unit
Same arrangement of atoms: EuCrBiZrO6, ZnEuBiNbO6, KBiHfSnO6, NaSrTbVO6

NdEuFe4O12
Space group P4/mmm (No. 123), 18 atoms in the conventional cell
Cell: a = 5.231 Å, c = 7.396 Å
Nd ×1 at 0.5000 0.5000 0.5000; neighbours 12 O at 2.62 Å
Eu ×1 at 0.0000 0.0000 0.0000; neighbours 12 O at 2.60 Å
Fe ×4 at 0.5000 0.0000 0.7506; neighbours 6 O at 1.84 Å
O ×8 at 0.7508 0.7508 0.2485; neighbours 2 Fe at 1.85 Å, 1 Eu at 2.60 Å, 1 Nd at 2.63 Å
O ×2 at 0.5000 0.0000 0.5000; neighbours 2 Fe at 1.85 Å, 2 Nd at 2.62 Å
O ×2 at 0.5000 0.0000 0.0000; neighbours 2 Fe at 1.84 Å, 2 Eu at 2.62 Å
Volume 202.4 Å³ per formula unit, formation energy -30.68 eV per formula unit
Same arrangement of atoms: NaNi4SmO12, NaSmMn4O12, KEuW4O12, BaCaFe4O12

MgV4O5F7
Space group P1 (No. 1), 17 atoms in the conventional cell
Cell: a = 5.183 Å, b = 5.308 Å, c = 8.676 Å, α = 91.00 °, β = 105.91 °, γ = 117.72 °
Mg ×1 at 0.7445 0.3459 0.0975; neighbours 3 O at 1.99–2.13 Å, 2 F at 2.01–2.02 Å
V ×1 at 0.4438 0.2040 0.7277; neighbours 3 O at 1.62–1.99 Å, 3 F at 1.91–2.25 Å
V ×1 at 0.9647 0.4958 0.5012; neighbours 3 O at 1.63–1.98 Å, 3 F at 1.96–2.04 Å
V ×1 at 0.5405 0.7533 0.2507; neighbours 2 O at 1.69–1.84 Å, 4 F at 1.93–2.05 Å
V ×1 at 0.0151 0.9975 0.9970; neighbours 2 O at 1.81–2.05 Å, 4 F at 1.94–2.03 Å
O ×1 at 0.1933 0.9111 0.5978; neighbours 2 V at 1.62–1.98 Å
O ×1 at 0.3388 0.1453 0.9209; neighbours 2 V at 1.81–1.89 Å, 1 Mg at 2.00 Å
O ×1 at 0.7379 0.5377 0.2942; neighbours 2 V at 1.84–1.94 Å, 1 Mg at 1.99 Å
O ×1 at 0.6891 0.9228 0.1075; neighbours 2 V at 1.69–2.05 Å, 1 Mg at 2.13 Å
O ×1 at 0.7118 0.4119 0.5960; neighbours 2 V at 1.63–1.99 Å
F ×1 at 0.3138 0.6086 0.4050; neighbours 2 V at 1.95–2.04 Å
F ×1 at 0.7472 0.0812 0.8210; neighbours 2 V at 1.96–1.97 Å
F ×1 at 0.8134 0.5860 0.9190; neighbours 2 V at 1.94–2.25 Å, 1 Mg at 2.02 Å
F ×1 at 0.2624 0.4477 0.6808; neighbours 2 V at 1.91–1.98 Å
F ×1 at 0.8294 0.0962 0.4113; neighbours 2 V at 1.93–1.96 Å
F ×1 at 0.1606 0.4011 0.1098; neighbours 1 Mg at 2.01 Å, 2 V at 2.01–2.03 Å
F ×1 at 0.2473 0.9200 0.1913; neighbours 2 V at 1.96–2.05 Å
Volume 200.2 Å³ per formula unit, formation energy -48.79 eV per formula unit

Mo7B24
Space group P-6m2 (No. 187), 31 atoms in the conventional cell
Cell: a = 5.284 Å, c = 11.752 Å
B ×12 at 0.3344 0.0002 0.6113; neighbours 3 B at 1.75–1.77 Å, 3 Mo at 2.20–2.32 Å
B ×12 at 0.3326 0.0016 0.1311; neighbours 3 B at 1.74–1.78 Å, 4 Mo at 2.33–2.35 Å
Mo ×1 at 0.0000 0.0000 0.5000; neighbours 12 B at 2.20 Å
Mo ×1 at 0.0000 0.0000 0.0000; neighbours 12 B at 2.33 Å, 3 Mo at 3.05 Å
Mo ×2 at 0.6667 0.3333 0.7383; neighbours 12 B at 2.31–2.33 Å, 3 Mo at 3.05 Å
Mo ×1 at 0.3333 0.6667 0.0000; neighbours 12 B at 2.35 Å, 5 Mo at 3.05 Å
Mo ×2 at 0.3333 0.6667 0.7400; neighbours 12 B at 2.32 Å, 4 Mo at 3.05 Å
Volume 284.1 Å³ per formula unit, formation energy -3.51 eV per formula unit

MgFe4O8
Space group P1 (No. 1), 13 atoms in the conventional cell
Cell: a = 2.914 Å, b = 7.582 Å, c = 8.006 Å, α = 80.85 °, β = 80.12 °, γ = 82.11 °
Mg ×1 at 0.9282 0.4618 0.5296; neighbours 6 O at 2.01–2.23 Å
Fe ×1 at 0.2580 0.5329 0.8738; neighbours 5 O at 1.87–1.95 Å
Fe ×1 at 0.8403 0.8208 0.5020; neighbours 6 O at 1.91–2.14 Å
Fe ×1 at 0.2537 0.1529 0.4331; neighbours 6 O at 1.81–2.48 Å
Fe ×1 at 0.6032 0.5416 0.1953; neighbours 6 O at 1.94–2.17 Å
O ×1 at 0.1238 0.3771 0.2951; neighbours 3 Fe at 1.90–2.02 Å, 1 Mg at 2.04 Å
O ×1 at 0.4742 0.2771 0.5710; neighbours 2 Fe at 1.81–2.48 Å, 2 Mg at 2.01 Å
O ×1 at 0.4454 0.6553 0.4154; neighbours 3 Fe at 2.04–2.10 Å, 2 Mg at 2.10–2.23 Å
O ×1 at 0.8031 0.6156 0.7191; neighbours 3 Fe at 1.94–2.14 Å, 1 Mg at 2.01 Å
O ×1 at 0.7585 0.4005 0.9725; neighbours 3 Fe at 1.87–2.17 Å
O ×1 at 0.2494 0.9440 0.5938; neighbours 3 Fe at 1.87–1.93 Å
O ×1 at 0.1207 0.6633 0.0650; neighbours 3 Fe at 1.91–1.94 Å
O ×1 at 0.8687 0.0441 0.3320; neighbours 3 Fe at 1.84–2.00 Å
Volume 171.0 Å³ per formula unit, formation energy -19.44 eV per formula unit